Crystal structures (calculated, ±0.03 eV per atom)

### Si9C10NO18
Space group Cm (No. 8), 152 atoms in the conventional cell
Cell: a = 16.651 Å, b = 13.086 Å, c = 10.595 Å, β = 107.44 °
Si ×4 at 0.1189 0.6194 0.7415; neighbours 4 O at 1.60 Å
Si ×4 at 0.9984 0.2602 0.5000; neighbours 4 O at 1.59–1.61 Å
Si ×4 at 0.8805 0.6205 0.2612; neighbours 4 O at 1.60 Å
Si ×4 at 0.3139 0.6170 0.8388; neighbours 4 O at 1.60–1.61 Å
Si ×4 at 0.0479 0.1164 0.3023; neighbours 4 O at 1.60–1.62 Å
Si ×4 at 0.9311 0.7704 0.0718; neighbours 4 O at 1.60–1.61 Å
Si ×4 at 0.6871 0.3827 0.1637; neighbours 4 O at 1.60 Å
Si ×4 at 0.9515 0.8822 0.6966; neighbours 4 O at 1.60 Å
Si ×4 at 0.0697 0.2328 0.9293; neighbours 4 O at 1.60–1.62 Å
C ×2 at 0.2834 0.5000 0.2188; neighbours 3 C at 1.32–1.46 Å
C ×2 at 0.7641 0.5000 0.8348; neighbours 3 C at 1.34–1.50 Å
C ×4 at 0.3144 0.5530 0.3458; neighbours 3 C at 1.39–1.54 Å
C ×2 at 0.2102 0.5000 0.1245; neighbours 2 C at 1.32–1.45 Å
C ×4 at 0.6990 0.4462 0.7263; neighbours 3 C at 1.40–1.50 Å
C ×2 at 0.8484 0.5000 0.8714; neighbours 2 C at 1.34 Å
C ×4 at 0.2481 0.6213 0.3795; neighbours 1 N at 1.24 Å, 2 C at 1.52–1.54 Å
C ×2 at 0.1535 0.5000 0.2052; neighbours 3 C at 1.45–1.47 Å
C ×4 at 0.7277 0.3922 0.6346; neighbours 2 C at 1.36–1.40 Å
C ×2 at 0.8540 0.5000 0.7477; neighbours 3 C at 1.34–1.60 Å
C ×4 at 0.1662 0.5621 0.3251; neighbours 4 C at 1.45–1.63 Å
C ×2 at 0.1378 0.5000 0.4171; neighbours 2 C at 1.45 Å
C ×4 at 0.8040 0.4266 0.6294; neighbours 3 C at 1.36–1.60 Å
C ×2 at 0.7861 0.5000 0.5184; neighbours 2 C at 1.48 Å
N ×4 at 0.2545 0.7034 0.4395; neighbours 1 C at 1.24 Å
O ×4 at 0.8458 0.1913 0.9649; neighbours 2 Si at 1.61 Å
O ×2 at 0.5432 0.5000 0.3481; neighbours 2 Si at 1.61 Å
O ×4 at 0.1527 0.8113 0.0351; neighbours 2 Si at 1.60 Å
O ×2 at 0.4575 0.5000 0.6585; neighbours 2 Si at 1.60 Å
O ×4 at 0.0665 0.6756 0.6088; neighbours 2 Si at 1.59 Å
O ×2 at 0.8948 0.5000 0.2567; neighbours 2 Si at 1.60 Å
O ×4 at 0.9327 0.3358 0.4030; neighbours 2 Si at 1.60 Å
O ×2 at 0.0980 0.5000 0.7332; neighbours 2 Si at 1.60 Å
O ×4 at 0.8676 0.1376 0.7379; neighbours 2 Si at 1.61 Å
O ×4 at 0.1321 0.1370 0.2623; neighbours 2 Si at 1.60 Å
O ×4 at 0.9995 0.7389 0.9995; neighbours 2 Si at 1.60 Å
O ×4 at 0.2173 0.6397 0.7630; neighbours 2 Si at 1.60 Å
O ×4 at 0.0469 0.1927 0.4195; neighbours 2 Si at 1.60 Å
O ×4 at 0.9130 0.6714 0.1473; neighbours 2 Si at 1.60 Å
O ×4 at 0.7830 0.3523 0.2344; neighbours 2 Si at 1.60 Å
O ×4 at 0.9467 0.8139 0.5692; neighbours 2 Si at 1.60 Å
O ×4 at 0.0929 0.3348 0.8648; neighbours 2 Si at 1.60 Å
O ×2 at 0.3269 0.5000 0.8895; neighbours 2 Si at 1.61 Å
O ×4 at 0.9669 0.1379 0.1751; neighbours 2 Si at 1.61 Å
O ×2 at 0.6796 0.5000 0.1154; neighbours 2 Si at 1.61 Å
O ×4 at 0.0336 0.8534 0.8173; neighbours 2 Si at 1.61 Å
Volume 550.6 Å³ per formula unit, formation energy -63.22 eV per formula unit

---

### Si6C8N2O19
Space group P1 (No. 1), 70 atoms in the conventional cell
Cell: a = 7.997 Å, b = 10.322 Å, c = 14.986 Å, α = 71.52 °, β = 76.05 °, γ = 90.00 °
Si: neighbours 4 O at 1.61–1.66 Å
C: neighbours 0 to 2 C at 1.21–1.36 Å, 0 to 1 N at 1.18–1.31 Å, 0 to 1 O at 1.13 Å
N: neighbours 2 C at 1.18–1.31 Å
O: neighbours 0 to 2 Si at 1.61–1.66 Å, 0 to 2 O at 1.27–1.47 Å, 0 to 1 C at 1.13 Å
Volume 567.3 Å³ per formula unit, formation energy -44.72 eV per formula unit

---

### Si9C4NO18
Space group C2 (No. 5), 128 atoms in the conventional cell
Cell: a = 13.176 Å, b = 13.248 Å, c = 12.345 Å, β = 114.69 °
Si ×4 at 0.7826 0.6160 0.1186; neighbours 4 O at 1.60 Å
Si ×4 at 0.7960 0.6133 0.3762; neighbours 4 O at 1.60 Å
Si ×4 at 0.0487 0.1151 0.3202; neighbours 4 O at 1.60 Å
Si ×4 at 0.9309 0.2197 0.0729; neighbours 4 O at 1.60 Å
Si ×2 at 0.0000 0.2430 0.5000; neighbours 4 O at 1.60 Å
Si ×4 at 0.7827 0.3803 0.1181; neighbours 4 O at 1.60 Å
Si ×4 at 0.7959 0.3830 0.3757; neighbours 4 O at 1.60 Å
Si ×4 at 0.0490 0.8810 0.3205; neighbours 4 O at 1.60 Å
Si ×4 at 0.9308 0.7765 0.0729; neighbours 4 O at 1.60 Å
Si ×2 at 0.0000 0.7531 0.5000; neighbours 4 O at 1.60 Å
C ×4 at 0.1687 0.5738 0.2327; neighbours 1 N at 1.31 Å, 3 C at 1.41–1.71 Å
C ×4 at 0.0925 0.5159 0.2603; neighbours 2 C at 1.37–1.41 Å
C ×4 at 0.0860 0.4857 0.1515; neighbours 3 C at 1.37–1.63 Å
C ×4 at 0.1932 0.4907 0.1398; neighbours 1 N at 1.42 Å, 2 C at 1.48–1.71 Å
N ×4 at 0.2326 0.5905 0.1766; neighbours 2 C at 1.31–1.42 Å
O ×4 at 0.8850 0.6778 0.1131; neighbours 2 Si at 1.60 Å
O ×4 at 0.6683 0.6467 0.0091; neighbours 2 Si at 1.60 Å
O ×4 at 0.8066 0.4983 0.1106; neighbours 2 Si at 1.60 Å
O ×4 at 0.7732 0.6411 0.2412; neighbours 2 Si at 1.60 Å
O ×4 at 0.6821 0.6284 0.3929; neighbours 2 Si at 1.61 Å
O ×4 at 0.8905 0.6850 0.4677; neighbours 2 Si at 1.60 Å
O ×4 at 0.8373 0.4981 0.4038; neighbours 2 Si at 1.61 Å
O ×4 at 0.0126 0.1582 0.1880; neighbours 2 Si at 1.60 Å
O ×4 at 0.9857 0.1743 0.3874; neighbours 2 Si at 1.60 Å
O ×4 at 0.5159 0.4979 0.3129; neighbours 2 Si at 1.60 Å
O ×2 at 0.0000 0.2580 0.0000; neighbours 2 Si at 1.61 Å
O ×4 at 0.8851 0.3184 0.1132; neighbours 2 Si at 1.60 Å
O ×4 at 0.1095 0.3111 0.5332; neighbours 2 Si at 1.60 Å
O ×4 at 0.6686 0.3499 0.0078; neighbours 2 Si at 1.60 Å
O ×4 at 0.7721 0.3557 0.2403; neighbours 2 Si at 1.61 Å
O ×4 at 0.6823 0.3673 0.3928; neighbours 2 Si at 1.61 Å
O ×4 at 0.0128 0.8374 0.1884; neighbours 2 Si at 1.60 Å
O ×4 at 0.9853 0.8218 0.3871; neighbours 2 Si at 1.60 Å
O ×2 at 0.0000 0.7384 0.0000; neighbours 2 Si at 1.61 Å
Volume 489.5 Å³ per formula unit, formation energy -73.18 eV per formula unit

---

Crystal structures (±0.7 kcal/mol per atom)

Sm2CN2O2
Space group P-3m1 (No. 164), 7 atoms in the conventional cell
Cell: a = 3.805 Å, c = 8.219 Å
Sm ×2 at 0.6667 0.3333 0.8198; neighbours 4 O at 2.29–2.33 Å, 3 N at 2.60 Å
C ×1 at 0.0000 0.0000 0.5000; neighbours 2 N at 1.23 Å
N ×2 at 0.0000 0.0000 0.3504; neighbours 1 C at 1.23 Å, 3 Sm at 2.60 Å
O ×2 at 0.6667 0.3333 0.1034; neighbours 4 Sm at 2.29–2.33 Å
Volume 103.0 Å³ per formula unit, formation energy -367 kcal/mol

Sn2C6N2O17
Space group P1 (No. 1), 108 atoms in the conventional cell
Cell: a = 9.757 Å, b = 10.451 Å, c = 17.670 Å, α = 90.03 °, β = 90.14 °, γ = 90.31 °
Sn: neighbours 5 to 6 O at 2.04–2.91 Å
C: neighbours 2 O at 1.21–1.31 Å, 1 C at 1.54 Å
N: neighbours 1 to 2 O at 1.15–1.20 Å
O: neighbours 0 to 1 C at 1.21–1.31 Å, 0 to 1 Sn at 2.04–2.91 Å, 0 to 1 N at 1.15–1.20 Å, 0 to 1 O at 1.21 Å
Volume 450.5 Å³ per formula unit, formation energy -561 kcal/mol

TcC4NO4
Space group P2_1 (No. 4), 40 atoms in the conventional cell
Cell: a = 6.513 Å, b = 11.027 Å, c = 6.872 Å, β = 93.85 °
Tc ×2 at 0.5424 0.7931 0.8439; neighbours 5 O at 1.68–2.19 Å
Tc ×2 at 0.4399 0.1775 0.6343; neighbours 5 O at 1.80–2.22 Å, 1 N at 2.13 Å
C ×2 at 0.1965 0.5928 0.6518; neighbours 1 N at 1.26 Å, 1 C at 1.55 Å
C ×2 at 0.1358 0.4609 0.8109; neighbours 1 C at 1.38 Å, 1 N at 1.48 Å
C ×2 at 0.3281 0.4194 0.7710; neighbours 1 O at 1.34 Å, 2 C at 1.38 Å
C ×2 at 0.3875 0.5089 0.6437; neighbours 1 O at 1.24 Å, 2 C at 1.39–1.55 Å
C ×2 at 0.1312 0.5684 0.2622; neighbours 1 O at 1.31 Å, 2 C at 1.38–1.47 Å
C ×2 at 0.0773 0.4504 0.2124; neighbours 1 O at 1.30 Å, 2 C at 1.38–1.50 Å
C ×2 at 0.9353 0.6246 0.3064; neighbours 1 O at 1.24 Å, 1 N at 1.38 Å, 1 C at 1.47 Å
C ×2 at 0.8460 0.4449 0.2033; neighbours 1 O at 1.25 Å, 1 N at 1.34 Å, 1 C at 1.50 Å
N ×2 at 0.0395 0.5767 0.7470; neighbours 2 C at 1.26–1.48 Å
N ×2 at 0.7690 0.5532 0.2489; neighbours 2 C at 1.34–1.38 Å, 1 Tc at 2.13 Å
O ×2 at 0.2527 0.8517 0.8469; neighbours 1 C at 1.25 Å, 1 Tc at 2.00 Å
O ×2 at 0.1058 0.2186 0.6052; neighbours 1 C at 1.24 Å, 1 Tc at 2.22 Å
O ×2 at 0.5388 0.6463 0.9107; neighbours 1 Tc at 1.68 Å
O ×2 at 0.4882 0.2740 0.4304; neighbours 2 Tc at 1.80–1.89 Å
O ×2 at 0.5787 0.8181 0.1610; neighbours 1 C at 1.34 Å, 2 Tc at 2.10–2.19 Å
O ×2 at 0.4654 0.0289 0.4570; neighbours 1 C at 1.24 Å, 1 Tc at 2.06 Å
O ×2 at 0.8175 0.8588 0.8450; neighbours 1 C at 1.30 Å, 1 Tc at 1.93 Å
O ×2 at 0.7030 0.1328 0.7618; neighbours 1 C at 1.31 Å, 1 Tc at 1.94 Å
Volume 123.1 Å³ per formula unit, formation energy -32 kcal/mol

TiC7N12O12
Space group P2_1 (No. 4), 64 atoms in the conventional cell
Cell: a = 8.645 Å, b = 11.578 Å, c = 8.985 Å, β = 98.69 °
Ti ×2 at 0.9488 0.9054 0.9162; neighbours 6 O at 1.96–2.22 Å, 1 N at 2.15 Å, 3 C at 2.38–2.43 Å
C ×2 at 0.6758 0.9513 0.8301; neighbours 3 O at 1.24–1.31 Å, 1 Ti at 2.43 Å
C ×2 at 0.1455 0.0103 0.0774; neighbours 3 O at 1.25–1.30 Å, 1 Ti at 2.39 Å
C ×2 at 0.0027 0.8101 0.6950; neighbours 3 O at 1.26–1.31 Å, 1 Ti at 2.38 Å
C ×2 at 0.9040 0.0765 0.3817; neighbours 3 N at 1.26–1.38 Å
C ×2 at 0.2827 0.2318 0.7692; neighbours 2 N at 1.16–1.35 Å
C ×2 at 0.3814 0.9520 0.5917; neighbours 3 N at 1.26–1.38 Å
C ×2 at 0.7019 0.2133 0.7065; neighbours 2 N at 1.16–1.43 Å
N ×2 at 0.7532 0.0512 0.3139; neighbours 1 N at 1.28 Å, 1 C at 1.38 Å
N ×2 at 0.0221 0.1347 0.4347; neighbours 1 C at 1.26 Å, 1 O at 1.47 Å
N ×2 at 0.8457 0.9666 0.3540; neighbours 1 N at 1.28 Å, 1 C at 1.38 Å
N ×2 at 0.3272 0.1905 0.6657; neighbours 1 C at 1.16 Å
N ×2 at 0.1167 0.2816 0.9267; neighbours 1 O at 1.23 Å, 1 N at 1.30 Å, 1 Ti at 2.15 Å
N ×2 at 0.2568 0.2906 0.8931; neighbours 1 N at 1.30 Å, 1 C at 1.35 Å
N ×2 at 0.2876 0.9402 0.4543; neighbours 1 N at 1.28 Å, 1 C at 1.38 Å
N ×2 at 0.4178 0.9150 0.7242; neighbours 1 C at 1.26 Å, 1 O at 1.47 Å
N ×2 at 0.3915 0.0200 0.4669; neighbours 1 N at 1.28 Å, 1 C at 1.38 Å
N ×2 at 0.7073 0.1692 0.5917; neighbours 1 C at 1.16 Å
N ×2 at 0.7016 0.2871 0.8340; neighbours 1 O at 1.20 Å, 1 C at 1.43 Å
N ×2 at 0.4191 0.1264 0.0835; neighbours 1 O at 1.09 Å
O ×2 at 0.0150 0.2187 0.8579; neighbours 1 N at 1.23 Å
O ×2 at 0.7157 0.8524 0.7980; neighbours 1 C at 1.24 Å, 1 Ti at 2.22 Å
O ×2 at 0.7803 0.0197 0.9005; neighbours 1 C at 1.29 Å, 1 Ti at 1.96 Å
O ×2 at 0.5349 0.9961 0.8004; neighbours 1 C at 1.31 Å, 1 N at 1.47 Å
O ×2 at 0.1582 0.9796 0.9408; neighbours 1 C at 1.30 Å, 1 Ti at 1.99 Å
O ×2 at 0.0175 0.9728 0.1190; neighbours 1 C at 1.30 Å, 1 Ti at 1.99 Å
O ×2 at 0.2421 0.0698 0.1630; neighbours 1 C at 1.25 Å
O ×2 at 0.9790 0.9179 0.6930; neighbours 1 C at 1.26 Å, 1 Ti at 2.07 Å
O ×2 at 0.0124 0.7577 0.8208; neighbours 1 C at 1.27 Å, 1 Ti at 2.03 Å
O ×2 at 0.0166 0.7582 0.5675; neighbours 1 C at 1.31 Å, 1 N at 1.47 Å
O ×2 at 0.6343 0.2478 0.9303; neighbours 1 N at 1.20 Å
O ×2 at 0.4867 0.1721 0.1778; neighbours 1 N at 1.09 Å
Volume 444.5 Å³ per formula unit, formation energy -46 kcal/mol